## Relaxed crystal structures (computed, from a machine-learned potential, ±5 kJ/mol per atom)

NaAsSe2
Space group Pc (No. 7), 32 atoms in the conventional cell
Cell: a = 11.661 Å, b = 5.893 Å, c = 11.819 Å, β = 90.56 °
Na ×2 at 0.7617 0.0124 0.7558
Na ×2 at 0.5198 0.4950 0.2640
Na ×2 at 0.0200 0.5246 0.2344
Na ×2 at 0.2593 0.4740 0.4972
As ×2 at 0.7490 0.4570 0.0355
As ×2 at 0.9987 0.0947 0.9991
As ×2 at 0.2499 0.0697 0.2254
As ×2 at 0.5007 0.0094 0.0522
Se ×2 at 0.5102 0.0073 0.7485
Se ×2 at 0.5357 0.4097 0.0133
Se ×2 at 0.7708 0.4853 0.2319
Se ×2 at 0.0365 0.0264 0.1995
Se ×2 at 0.2897 0.0245 0.0235
Se ×2 at 0.2691 0.4626 0.2470
Se ×2 at 0.7873 0.0520 0.0051
Se ×2 at 0.0091 0.5128 0.4839
Volume 101.5 Å³ per formula unit, formation energy −246 kJ/mol

BaHgSn
Space group P6_3/mmc (No. 194), 6 atoms in the conventional cell
Cell: a = 4.861 Å, c = 9.503 Å
Ba ×2 at 0.0000 0.0000 0.5000
Sn ×2 at 0.6667 0.3333 0.2500
Hg ×2 at 0.3333 0.6667 0.2500
Volume 97.2 Å³ per formula unit, formation energy −209 kJ/mol

CeP4NO12
Space group C2/c (No. 15), 72 atoms in the conventional cell
Cell: a = 7.793 Å, b = 12.276 Å, c = 10.369 Å, β = 111.25 °
Ce ×4 at 0.0000 0.8849 0.7500
P ×8 at 0.2150 0.4779 0.9350
P ×8 at 0.9606 0.6707 0.5041
N ×4 at 0.0000 0.1833 0.7500
O ×8 at 0.6384 0.5011 0.9277
O ×8 at 0.2144 0.3060 0.6116
O ×8 at 0.9384 0.5700 0.5938
O ×8 at 0.9493 0.7601 0.8972
O ×8 at 0.2684 0.4682 0.8124
O ×8 at 0.1071 0.3708 0.9423
Volume 231.1 Å³ per formula unit, formation energy −3954 kJ/mol